Mixtures of solids and their lowest-energy products at 0 K (computed, from a machine-learned potential)

Y2S3 + Rb -> YS + RbYS2
Formation energies (kJ/mol): Y2S3 -1175.5; Rb 0.0; YS -441.2; RbYS2 -843.7.
ΔE = 1×(-441.2) + 1×(-843.7) − 1×(-1175.5) − 1×(0.0) ≈ -109 ± 20 kJ/mol

Ag2S + Al2S3 -> 2 AgAlS2
Formation energies (kJ/mol): Ag2S -29.8; Al2S3 -638.2; AgAlS2 -367.6.
ΔE = 2×(-367.6) − 1×(-29.8) − 1×(-638.2) ≈ -67 ± 18 kJ/mol

ReO2 + PdO -> Pd + ReO3
Formation energies (kJ/mol): ReO2 -446; PdO -113; Pd 0; ReO3 -608.
ΔE = 1×(0) + 1×(-608) − 1×(-446) − 1×(-113) = -49 ± 10 kJ/mol

K2Te + Ru: no products of lower energy found

ReSe2 + Pr2Se3: no products of lower energy found

As2S3 + In2S3: no products of lower energy found

Rh2S3 + 2 Ho -> 2 Rh + Ho2S3
Formation energies (kJ/mol): Rh2S3 -281; Ho 0; Rh 0; Ho2S3 -1155.
ΔE = 2×(0) + 1×(-1155) − 1×(-281) − 2×(0) = -874 ± 20 kJ/mol

4 PuSe2 + 3 Ho2Se3 -> Ho6Se11 + 2 Pu2Se3
Formation energies (kJ/mol): PuSe2 -488.4; Ho2Se3 -1037.9; Ho6Se11 -3190.0; Pu2Se3 -951.2.
ΔE = 1×(-3190.0) + 2×(-951.2) − 4×(-488.4) − 3×(-1037.9) ≈ -25 ± 80 kJ/mol

Ho2Te3 + Tl: no products of lower energy found

CdF2 + Co: no products of lower energy found

Y2S3 + US3: no products of lower energy found

UCl6 + CaCl2: no products of lower energy found

2 Na2S + 2 Ag2S = Na3AgS2 + NaAg3S2
Formation energies (kcal/mol): Na2S -89; Ag2S -7; Na3AgS2 -141; NaAg3S2 -62.
ΔE = 1×(-141) + 1×(-62) − 2×(-89) − 2×(-7) = -11 ± 6 kcal/mol

CO2 + Ho2O3: no products of lower energy found

Relaxed crystal structures (±0.7 kcal/mol per atom)

### MgY2S4
Space group Fd-3m (No. 227), 56 atoms in the conventional cell, origin choice 2
Cell: a = 11.071 Å
Y ×16 at 0.7500 0.5000 0.7500; neighbours 6 S at 2.72 Å
Mg ×8 at 0.8750 0.3750 0.3750; neighbours 4 S at 2.48 Å
S ×32 at 0.7543 0.2543 0.7543; neighbours 1 Mg at 2.48 Å, 3 Y at 2.72 Å
Volume 169.6 Å³ per formula unit, formation energy -358 kcal/mol

---

### MgY2S4
Space group Cmc2_1 (No. 36), 28 atoms in the conventional cell
Cell: a = 3.760 Å, b = 12.400 Å, c = 12.744 Å
Y ×4 at 0.5000 0.1178 0.7856; neighbours 7 S at 2.70–2.97 Å
Y ×4 at 0.5000 0.3607 0.5827; neighbours 6 S at 2.68–2.74 Å
Mg ×4 at 0.5000 0.3750 0.9463; neighbours 6 S at 2.52–2.62 Å
S ×4 at 0.0000 0.2089 0.6352; neighbours 1 Mg at 2.62 Å, 4 Y at 2.74–2.91 Å
S ×4 at 0.5000 0.0131 0.9952; neighbours 2 Mg at 2.62 Å, 3 Y at 2.69–2.97 Å
S ×4 at 0.0000 0.2399 0.8952; neighbours 2 Mg at 2.60 Å, 3 Y at 2.70–2.79 Å
S ×4 at 0.5000 0.4625 0.7678; neighbours 1 Mg at 2.52 Å, 3 Y at 2.68–2.70 Å
Volume 148.6 Å³ per formula unit, formation energy -359 kcal/mol